Relaxed crystal structures (calculated, ±0.03 eV per atom)

### Na2CuCrF7
Space group Pnma (No. 62), 44 atoms in the conventional cell
Cell: a = 10.290 Å, b = 7.039 Å, c = 7.509 Å
Na ×4 at 0.0000 0.5000 0.5000
Na ×4 at 0.7572 0.7500 0.2133
Cr ×4 at 0.7640 0.7500 0.7112
Cu ×4 at 0.0000 0.5000 0.0000
F ×4 at 0.9877 0.7500 0.0910
F ×4 at 0.6757 0.7500 0.9366
F ×4 at 0.8480 0.7500 0.4822
F ×8 at 0.8505 0.4497 0.1446
F ×8 at 0.8797 0.5494 0.7659
Volume 136.0 Å³ per formula unit, formation energy -30.03 eV per formula unit

### Rh3Te2
Space group Cmcm (No. 63), 20 atoms in the conventional cell
Cell: a = 3.682 Å, b = 12.389 Å, c = 7.725 Å
Te ×4 at 0.5000 0.0000 0.5000
Te ×4 at 0.5000 0.2536 0.2500
Rh ×4 at 0.5000 0.4651 0.2500
Rh ×8 at 0.5000 0.3392 0.5597
Volume 88.1 Å³ per formula unit, formation energy -1.46 eV per formula unit